## Relaxed crystal structures (calculated, ±0.05 eV per atom)

### SmRh3Si2
Space group P6/mmm (No. 191), 6 atoms in the conventional cell
Cell: a = 5.508 Å, c = 3.625 Å
Sm ×1 at 0.0000 0.0000 0.0000; neighbours 6 Si at 3.18 Å, 12 Rh at 3.30 Å, 2 Sm at 3.62 Å
Si ×2 at 0.6667 0.3333 0.0000; neighbours 6 Rh at 2.41 Å, 3 Sm at 3.18 Å
Rh ×3 at 0.5000 0.5000 0.5000; neighbours 4 Si at 2.41 Å, 4 Rh at 2.75 Å, 4 Sm at 3.30 Å
Volume 95.3 Å³ per formula unit, formation energy -6.11 eV per formula unit

### Sm6Rh30Si19
Space group P-6 (No. 174), 55 atoms in the conventional cell
Cell: a = 15.606 Å, c = 3.834 Å
Sm ×3 at 0.9003 0.6040 0.0000; neighbours 6 Si at 3.06–3.09 Å, 12 Rh at 3.07–3.46 Å, 2 Sm at 3.83 Å
Sm ×3 at 0.1000 0.3948 0.5000; neighbours 6 Si at 3.06 Å, 12 Rh at 3.06–3.62 Å, 2 Sm at 3.83 Å
Si ×3 at 0.1325 0.8793 0.0000; neighbours 7 Rh at 2.32–2.55 Å, 2 Sm at 3.06 Å
Si ×3 at 0.8689 0.1224 0.5000; neighbours 7 Rh at 2.37–2.47 Å, 2 Sm at 3.09 Å
Si ×3 at 0.3186 0.7596 0.0000; neighbours 6 Rh at 2.42–2.49 Å, 2 Sm at 3.07 Å
Si ×3 at 0.6817 0.2404 0.5000; neighbours 6 Rh at 2.43–2.49 Å, 2 Sm at 3.06 Å
Si ×3 at 0.9371 0.3719 0.0000; neighbours 7 Rh at 2.35–2.47 Å, 2 Sm at 3.06 Å
Si ×3 at 0.0641 0.6295 0.5000; neighbours 7 Rh at 2.34–2.47 Å, 2 Sm at 3.06 Å
Si ×1 at 0.0000 0.0000 0.0000; neighbours 9 Rh at 2.29–2.73 Å
Rh ×3 at 0.1539 0.7375 0.0000; neighbours 4 Si at 2.40–2.47 Å, 5 Rh at 2.73–2.85 Å, 3 Sm at 3.06–3.43 Å
Rh ×3 at 0.8480 0.2637 0.5000; neighbours 4 Si at 2.38–2.47 Å, 5 Rh at 2.73–2.86 Å, 3 Sm at 3.09–3.41 Å
Rh ×3 at 0.0755 0.5369 0.0000; neighbours 4 Si at 2.39–2.46 Å, 5 Rh at 2.73–2.85 Å, 3 Sm at 3.10–3.38 Å
Rh ×3 at 0.9251 0.4639 0.5000; neighbours 4 Si at 2.40–2.46 Å, 5 Rh at 2.73–2.85 Å, 3 Sm at 3.07–3.40 Å
Rh ×3 at 0.7699 0.7280 0.0000; neighbours 4 Si at 2.38–2.47 Å, 5 Rh at 2.69–2.93 Å, 3 Sm at 3.08–3.44 Å
Rh ×3 at 0.2280 0.2744 0.5000; neighbours 4 Si at 2.38–2.46 Å, 5 Rh at 2.75–2.79 Å, 3 Sm at 3.13–3.36 Å
Rh ×3 at 0.9684 0.8402 0.0000; neighbours 4 Si at 2.29–2.40 Å, 7 Rh at 2.69–2.87 Å, 1 Sm at 3.29 Å
Rh ×3 at 0.0266 0.1354 0.5000; neighbours 5 Si at 2.37–2.73 Å, 9 Rh at 2.79–3.36 Å, 1 Sm at 3.62 Å
Rh ×3 at 0.6515 0.4277 0.0000; neighbours 5 Si at 2.35–2.49 Å, 6 Rh at 2.78–2.86 Å, 2 Sm at 3.45 Å
Rh ×3 at 0.3483 0.5725 0.5000; neighbours 5 Si at 2.34–2.49 Å, 6 Rh at 2.77–2.85 Å, 2 Sm at 3.46 Å
Volume 808.6 Å³ per formula unit, formation energy -54.96 eV per formula unit

### SmRh5Si3
Space group P6_3/m (No. 176), 54 atoms in the conventional cell
Cell: a = 15.470 Å, c = 3.859 Å
Sm ×6 at 0.9002 0.2931 0.7500; neighbours 6 Si at 3.05–3.08 Å, 12 Rh at 3.05–3.53 Å, 2 Sm at 3.86 Å
Si ×6 at 0.7601 0.3183 0.2500; neighbours 6 Rh at 2.40–2.51 Å, 2 Sm at 3.07 Å
Si ×6 at 0.1285 0.2483 0.7500; neighbours 7 Rh at 2.30–2.50 Å, 2 Sm at 3.08 Å
Si ×6 at 0.9374 0.5670 0.7500; neighbours 7 Rh at 2.34–2.47 Å, 2 Sm at 3.05 Å
Rh ×6 at 0.9249 0.4616 0.2500; neighbours 4 Si at 2.38–2.47 Å, 5 Rh at 2.73–2.85 Å, 3 Sm at 3.11–3.38 Å
Rh ×6 at 0.4133 0.2619 0.2500; neighbours 4 Si at 2.40–2.47 Å, 5 Rh at 2.73–2.86 Å, 3 Sm at 3.05–3.37 Å
Rh ×6 at 0.2239 0.5709 0.2500; neighbours 5 Si at 2.34–2.51 Å, 6 Rh at 2.77–2.86 Å, 2 Sm at 3.42–3.49 Å
Rh ×6 at 0.0284 0.8911 0.2500; neighbours 3 Si at 2.30–2.50 Å, 9 Rh at 2.69–3.37 Å, 1 Sm at 3.53 Å
Rh ×6 at 0.7743 0.0437 0.7500; neighbours 4 Si at 2.37–2.45 Å, 5 Rh at 2.69–2.89 Å, 3 Sm at 3.10–3.34 Å
Volume 133.3 Å³ per formula unit, formation energy -8.62 eV per formula unit

### Tb2Rh3Si5
Space group C2/c (No. 15), 40 atoms in the conventional cell
Cell: a = 11.038 Å, b = 11.723 Å, c = 5.645 Å, β = 118.28 °
Tb ×8 at 0.2673 0.8659 0.2608; neighbours 10 Si at 2.97–3.29 Å, 7 Rh at 3.05–3.46 Å, 4 Tb at 3.89–4.22 Å
Si ×8 at 0.8372 0.1037 0.3370; neighbours 3 Rh at 2.35–2.47 Å, 2 Si at 2.50 Å, 4 Tb at 2.97–3.15 Å
Si ×4 at 0.5000 0.9880 0.2500; neighbours 4 Rh at 2.36–2.40 Å, 4 Tb at 2.97–3.23 Å
Si ×4 at 0.5000 0.7238 0.2500; neighbours 3 Rh at 2.46–2.65 Å, 2 Si at 2.51 Å, 4 Tb at 3.09–3.17 Å
Si ×4 at 0.5000 0.7100 0.7500; neighbours 3 Rh at 2.35–2.44 Å, 2 Si at 2.50 Å, 4 Tb at 3.06–3.29 Å
Rh ×4 at 0.5000 0.5018 0.7500; neighbours 6 Si at 2.42–2.65 Å, 2 Rh at 2.82 Å, 4 Tb at 3.31–3.39 Å
Rh ×8 at 0.4004 0.1400 0.3729; neighbours 5 Si at 2.35–2.46 Å, 5 Tb at 3.05–3.46 Å, 1 Rh at 3.11 Å
Volume 160.8 Å³ per formula unit, formation energy -9.89 eV per formula unit


## Relaxed crystal structures (±6 kJ/mol per atom)

TbRhSi
Space group Cmcm (No. 63), 12 atoms in the conventional cell
Cell: a = 4.019 Å, b = 10.112 Å, c = 5.278 Å
Tb ×4 at 0.0000 0.7875 0.7500; neighbours 5 Rh at 2.89–2.99 Å, 6 Si at 3.19–3.22 Å, 6 Tb at 3.40–4.02 Å
Si ×4 at 0.0000 0.5000 0.0000; neighbours 4 Rh at 2.51 Å, 2 Si at 2.64 Å, 6 Tb at 3.19–3.22 Å
Rh ×4 at 0.0000 0.9271 0.2500; neighbours 4 Si at 2.51 Å, 5 Tb at 2.89–2.99 Å, 2 Rh at 3.02 Å
Volume 53.6 Å³ per formula unit, formation energy -246 kJ/mol

TbRhSi3
Space group I4mm (No. 107), 10 atoms in the conventional cell
Cell: a = 4.137 Å, c = 9.734 Å
Tb ×2 at 0.5000 0.5000 0.5016; neighbours 12 Si at 3.03–3.31 Å, 5 Rh at 3.29–3.37 Å, 4 Tb at 4.14 Å
Si ×2 at 0.0000 0.0000 0.5845; neighbours 1 Rh at 2.31 Å, 4 Si at 2.54 Å, 4 Tb at 3.03 Å
Si ×4 at 0.5000 0.0000 0.7363; neighbours 2 Rh at 2.33 Å, 2 Si at 2.54 Å, 4 Tb at 3.08–3.31 Å
Rh ×2 at 0.5000 0.5000 0.8475; neighbours 5 Si at 2.31–2.33 Å, 5 Tb at 3.29–3.37 Å
Volume 83.3 Å³ per formula unit, formation energy -382 kJ/mol

TcRhSi2
Space group Fm-3m (No. 225), 16 atoms in the conventional cell
Cell: a = 5.866 Å
Si ×8 at 0.2500 0.7500 0.2500; neighbours 4 Rh at 2.54 Å, 4 Tc at 2.54 Å
Tc ×4 at 0.0000 0.5000 0.0000; neighbours 8 Si at 2.54 Å, 6 Rh at 2.93 Å
Rh ×4 at 0.0000 0.0000 0.0000; neighbours 8 Si at 2.54 Å, 6 Tc at 2.93 Å
Volume 50.4 Å³ per formula unit, formation energy -225 kJ/mol

ThRhSi
Space group I4_1md (No. 109), 12 atoms in the conventional cell
Cell: a = 4.134 Å, c = 14.321 Å
Th ×4 at 0.5000 0.5000 0.8291; neighbours 6 Rh at 3.10–3.19 Å, 6 Si at 3.14–3.20 Å, 8 Th at 4.13 Å
Si ×4 at 0.5000 0.5000 0.2499; neighbours 3 Rh at 2.38–2.41 Å, 6 Th at 3.14–3.20 Å
Rh ×4 at 0.0000 0.0000 0.9178; neighbours 3 Si at 2.38–2.41 Å, 6 Th at 3.10–3.19 Å
Volume 61.2 Å³ per formula unit, formation energy -289 kJ/mol

ThRh2Si2
Space group I4/mmm (No. 139), 10 atoms in the conventional cell
Cell: a = 4.078 Å, c = 10.076 Å
Th ×2 at 0.0000 0.0000 0.0000; neighbours 10 Si at 3.13–3.81 Å, 8 Rh at 3.24 Å, 4 Th at 4.08 Å
Si ×4 at 0.0000 0.0000 0.6216; neighbours 4 Rh at 2.41 Å, 1 Si at 2.45 Å, 5 Th at 3.13–3.81 Å
Rh ×4 at 0.5000 0.0000 0.7500; neighbours 4 Si at 2.41 Å, 4 Rh at 2.88 Å, 4 Th at 3.24 Å
Volume 83.8 Å³ per formula unit, formation energy -541 kJ/mol

ThRhSi
Space group Imma (No. 74), 12 atoms in the conventional cell
Cell: a = 3.932 Å, b = 4.063 Å, c = 15.253 Å
Th ×4 at 0.0000 0.2500 0.3789; neighbours 6 Rh at 2.99–3.35 Å, 6 Si at 3.13–3.29 Å, 8 Th at 3.93–4.40 Å
Si ×4 at 0.5000 0.7500 0.2905; neighbours 2 Si at 2.32 Å, 1 Rh at 2.33 Å, 6 Th at 3.13–3.29 Å
Rh ×4 at 0.5000 0.7500 0.4432; neighbours 1 Si at 2.33 Å, 2 Rh at 2.67 Å, 6 Th at 2.99–3.35 Å
Volume 60.9 Å³ per formula unit, formation energy -240 kJ/mol